# Polymorphs of FeRh2Se4 (computed, ±1.1 kcal/mol)

A) Cm, 124.7 Å³ per formula unit, relative energy 1.3 kcal/mol; a = 12.532 Å, b = 3.603 Å, c = 6.170 Å, β = 116.5 °
   Fe (0.741, 0.500, 0.313): 6 Se at 2.43–2.70 Å
   Rh (0.715, 0.000, 0.697): 6 Se at 2.45–2.61 Å
   Rh (0.488, 0.500, 0.995): 6 Se at 2.45–2.59 Å
   Se (0.871, 0.000, 0.553): 2 Fe at 2.43 Å, 2 Rh at 2.45–2.48 Å
   Se (0.586, 0.500, 0.451): 3 Rh at 2.45–2.52 Å, 1 Fe at 2.45 Å
   Se (0.844, 0.500, 0.011): 4 Rh at 2.59–2.61 Å, 1 Fe at 2.70 Å
   Se (0.620, 0.000, 0.979): 3 Rh at 2.47–2.51 Å, 2 Fe at 2.65 Å

B) C2/m, 129.7 Å³ per formula unit, relative energy 0.0 kcal/mol; a = 12.662 Å, b = 3.687 Å, c = 6.429 Å, β = 120.2 °
   Fe (0.000, 0.000, 0.500): 6 Se at 2.55–2.59 Å
   Rh (0.744, 0.000, 0.253): 6 Se at 2.45–2.55 Å
   Se (0.633, 0.000, 0.801): 3 Rh at 2.51–2.55 Å, 2 Fe at 2.59 Å
   Se (0.870, 0.000, 0.699): 3 Rh at 2.45–2.48 Å, 1 Fe at 2.55 Å

---

# Lowest-energy products of mixtures of solids, 0 K

Rh2Se3 + Rb2Se: no products of lower energy found
Dy2S3 + ZnS: no products of lower energy found
3 Hg2Br2 + 2 Ti → 6 Hg + 2 TiBr3   -509 ± 30 kJ/mol

---

Rh2Se3 + 4 Al → 2 RhAl + Al2Se3
Formation energies (eV): Rh2Se3 -2.530; Al 0.000; RhAl -2.244; Al2Se3 -5.270.
ΔE = 2×(-2.244) + 1×(-5.270) − 1×(-2.530) − 4×(0.000) ≈ -7.23 ± 0.3 eV

3 IrO2 + 4 Cr → 3 Ir + 2 Cr2O3
Formation energies (eV): IrO2 -2.59; Cr 0.00; Ir 0.00; Cr2O3 -11.75.
ΔE = 3×(0.00) + 2×(-11.75) − 3×(-2.59) − 4×(0.00) = -15.73 ± 0.3 eV

UTe3 + ZrTe2 → UTe2 + ZrTe3
Formation energies (eV): UTe3 -3.385; ZrTe2 -3.079; UTe2 -3.219; ZrTe3 -3.309.
ΔE = 1×(-3.219) + 1×(-3.309) − 1×(-3.385) − 1×(-3.079) ≈ -0.06 ± 0.2 eV

CoCl2 + AlCl3: no products of lower energy found

---

Rh2Se3 + Tm2Se3: no products of lower energy found
GeI4 + HoI3: no products of lower energy found
GaCl3 + Pm -> Ga + PmCl3   -448 ± 10 kJ/mol
Nd2S3 + Zn: no products of lower energy found